Relaxed crystal structures (calculated, machine-learned potential, ±0.05 eV/atom)

### Co3Bi2N4
Space group P-1 (No. 2), 18 atoms in the conventional cell
Cell: a = 5.689 Å, b = 5.868 Å, c = 8.038 Å, α = 91.50 °, β = 102.39 °, γ = 98.42 °
Co ×2 at 0.2934 0.1873 0.0720; neighbours 3 N at 1.75–1.85 Å, 1 Co at 2.35 Å
Co ×2 at 0.4315 0.3425 0.3539; neighbours 4 N at 1.77–1.95 Å, 1 Co at 2.35 Å
Co ×2 at 0.4439 0.7797 0.2150; neighbours 4 N at 1.77–1.99 Å
Bi ×2 at 0.1566 0.7568 0.8829; neighbours 3 N at 2.25–2.98 Å
Bi ×2 at 0.0021 0.7644 0.4014; neighbours 3 N at 2.25–2.88 Å
N ×2 at 0.3549 0.4764 0.1502; neighbours 3 Co at 1.75–1.83 Å, 2 Bi at 2.88–2.98 Å
N ×2 at 0.3768 0.0505 0.2768; neighbours 3 Co at 1.77–1.85 Å, 1 Bi at 2.88 Å
N ×2 at 0.2384 0.1342 0.8377; neighbours 2 Co at 1.85–1.94 Å, 2 Bi at 2.25 Å
N ×2 at 0.3843 0.3517 0.5751; neighbours 3 Co at 1.85–1.99 Å, 1 Bi at 2.25 Å
Volume 129.4 Å³ per formula unit, formation energy 0.582 eV/atom

---

### AgMgVO4
Space group Pnma (No. 62), 28 atoms in the conventional cell
Cell: a = 9.389 Å, b = 6.678 Å, c = 5.313 Å
Mg ×4 at 0.0000 0.5000 0.5000; neighbours 6 O at 2.03–2.29 Å
V ×4 at 0.3223 0.7500 0.4788; neighbours 4 O at 1.69–1.77 Å
Ag ×4 at 0.3474 0.2500 0.5072; neighbours 4 O at 2.28–2.47 Å
O ×4 at 0.1345 0.7500 0.4442; neighbours 1 V at 1.77 Å, 2 Mg at 2.11 Å, 1 Ag at 2.33 Å
O ×4 at 0.3844 0.7500 0.7881; neighbours 1 V at 1.74 Å, 2 Mg at 2.29 Å, 1 Ag at 2.47 Å
O ×8 at 0.3866 0.9483 0.3180; neighbours 1 V at 1.69 Å, 1 Mg at 2.03 Å, 1 Ag at 2.28 Å
Volume 83.3 Å³ per formula unit, formation energy -2.180 eV/atom

---

### Li7IrN4
Space group Pa-3 (No. 205), 96 atoms in the conventional cell
Cell: a = 9.664 Å
Li ×8 at 0.3670 0.6330 0.1330; neighbours 4 N at 2.06–2.12 Å
Li ×24 at 0.3686 0.6318 0.3836; neighbours 4 N at 2.09–2.16 Å
Li ×24 at 0.3944 0.8664 0.3812; neighbours 4 N at 2.05–2.17 Å
Ir ×8 at 0.1274 0.8726 0.3726; neighbours 4 N at 1.95 Å
N ×8 at 0.2439 0.7561 0.2561; neighbours 1 Ir at 1.95 Å, 7 Li at 2.06–2.17 Å
N ×24 at 0.0147 0.9927 0.2534; neighbours 1 Ir at 1.96 Å, 7 Li at 2.05–2.16 Å
Volume 112.8 Å³ per formula unit, formation energy -0.268 eV/atom
Same arrangement of atoms: Li7OsN4, Li7VN4, Li7NbN4, Li7MoN4

---

### Ca2ReN3
Space group C2/c (No. 15), 48 atoms in the conventional cell
Cell: a = 5.259 Å, b = 10.741 Å, c = 11.969 Å, β = 96.84 °
Ca ×8 at 0.7159 0.7967 0.8606; neighbours 7 N at 2.39–2.97 Å
Ca ×8 at 0.7369 0.1101 0.9220; neighbours 7 N at 2.42–2.71 Å
Re ×8 at 0.7930 0.9918 0.6692; neighbours 4 N at 1.84–2.06 Å, 1 Re at 2.73 Å
N ×8 at 0.7598 0.0894 0.5401; neighbours 1 Re at 1.86 Å, 5 Ca at 2.46–2.71 Å
N ×8 at 0.8104 0.8290 0.6222; neighbours 1 Re at 1.84 Å, 5 Ca at 2.42–2.97 Å
N ×4 at 0.5000 0.9898 0.7500; neighbours 2 Re at 1.91 Å, 4 Ca at 2.62–2.64 Å
N ×4 at 0.0000 0.8653 0.2500; neighbours 2 Re at 2.06 Å, 4 Ca at 2.39–2.63 Å
Volume 83.9 Å³ per formula unit, formation energy -0.728 eV/atom

---

### LiCrVH2P2O10
Space group P-1 (No. 2), 34 atoms in the conventional cell
Cell: a = 5.204 Å, b = 7.244 Å, c = 10.195 Å, α = 104.61 °, β = 97.06 °, γ = 109.60 °
Li ×2 at 0.3199 0.8867 0.7697; neighbours 4 O at 1.87–1.97 Å
V ×1 at 0.0000 0.0000 0.5000; neighbours 6 O at 1.85–1.97 Å
V ×1 at 0.5000 0.5000 0.0000; neighbours 6 O at 1.87–1.96 Å
Cr ×2 at 0.2539 0.2549 0.2514; neighbours 6 O at 1.93–2.00 Å
P ×2 at 0.8594 0.1996 0.9664; neighbours 4 O at 1.52–1.54 Å
P ×2 at 0.3584 0.6991 0.4659; neighbours 4 O at 1.51–1.55 Å
H ×2 at 0.9362 0.9145 0.2482; neighbours 1 O at 0.98 Å
H ×2 at 0.3854 0.4268 0.7463; neighbours 1 O at 0.97 Å
O ×2 at 0.7928 0.5279 0.6121; neighbours 1 P at 1.51 Å, 1 Cr at 1.93 Å
O ×2 at 0.8690 0.7226 0.0839; neighbours 1 P at 1.54 Å, 1 V at 1.96 Å
O ×2 at 0.8373 0.1869 0.5628; neighbours 1 P at 1.55 Å, 1 V at 1.85 Å
O ×2 at 0.9235 0.2253 0.1209; neighbours 1 P at 1.52 Å, 1 Li at 1.90 Å, 1 Cr at 1.95 Å
O ×2 at 0.0168 0.9512 0.6821; neighbours 1 H at 0.98 Å, 1 Li at 1.97 Å, 1 V at 1.97 Å, 1 Cr at 2.00 Å
O ×2 at 0.3273 0.6828 0.0624; neighbours 1 P at 1.54 Å, 1 V at 1.87 Å
O ×2 at 0.3723 0.2147 0.5851; neighbours 1 P at 1.54 Å, 1 V at 1.95 Å
O ×2 at 0.3073 0.0257 0.1196; neighbours 1 P at 1.53 Å, 1 Li at 1.93 Å, 1 Cr at 1.98 Å
O ×2 at 0.5093 0.4472 0.1764; neighbours 1 H at 0.97 Å, 1 V at 1.93 Å, 1 Cr at 1.96 Å
O ×2 at 0.4287 0.7412 0.6230; neighbours 1 P at 1.53 Å, 1 Li at 1.87 Å, 1 Cr at 1.95 Å
Volume 170.6 Å³ per formula unit, formation energy -2.295 eV/atom

---

### BaAl2Sb2O7
Space group R32 (No. 155), 36 atoms in the conventional cell
Cell: a = 5.434 Å, c = 23.859 Å
Ba ×3 at 0.6667 0.3333 0.8333; neighbours 12 O at 2.76–3.61 Å
Al ×6 at 0.3333 0.6667 0.7383; neighbours 4 O at 1.71–1.76 Å
Sb ×6 at 0.3333 0.6667 0.9460; neighbours 3 O at 1.94 Å
O ×18 at 0.2578 0.3324 0.7643; neighbours 1 Al at 1.76 Å, 1 Sb at 1.94 Å, 2 Ba at 2.76–3.61 Å
O ×3 at 0.0000 0.0000 0.0000; neighbours 2 Al at 1.71 Å
Volume 203.4 Å³ per formula unit, formation energy -2.656 eV/atom

---

### CaGeO3
Space group Pnma (No. 62), 20 atoms in the conventional cell
Cell: a = 5.257 Å, b = 7.411 Å, c = 5.236 Å
Ca ×4 at 0.5336 0.7500 0.4937; neighbours 12 O at 2.32–3.10 Å
Ge ×4 at 0.0000 0.5000 0.5000; neighbours 6 O at 1.89 Å
O ×8 at 0.7854 0.9659 0.2137; neighbours 2 Ge at 1.89 Å, 4 Ca at 2.33–3.10 Å
O ×4 at 0.9890 0.7500 0.5659; neighbours 2 Ge at 1.89 Å, 4 Ca at 2.32–2.94 Å
Volume 51.0 Å³ per formula unit, formation energy -2.610 eV/atom

---

### Li2NiBO4
Space group C222_1 (No. 20), 32 atoms in the conventional cell
Cell: a = 6.781 Å, b = 7.036 Å, c = 6.066 Å
Li ×4 at 0.8205 0.0000 0.5000; neighbours 4 O at 1.96–1.99 Å
Li ×4 at 0.0000 0.6931 0.7500; neighbours 4 O at 1.87–1.96 Å
Ni ×4 at 0.0000 0.6871 0.2500; neighbours 4 O at 1.82–1.87 Å
B ×4 at 0.8164 0.0000 0.0000; neighbours 4 O at 1.47–1.49 Å
O ×8 at 0.6980 0.0060 0.2028; neighbours 1 B at 1.47 Å, 1 Ni at 1.87 Å, 2 Li at 1.96–1.99 Å
O ×8 at 0.9493 0.8309 0.0081; neighbours 1 B at 1.49 Å, 1 Ni at 1.82 Å, 2 Li at 1.87–1.96 Å
Volume 72.3 Å³ per formula unit, formation energy -1.980 eV/atom

---

Relaxed crystal structures (±0.07 eV/atom)

### Ba2SnWO6
Space group Fm-3m (No. 225), 40 atoms in the conventional cell
Cell: a = 8.555 Å
Ba ×8 at 0.2500 0.2500 0.2500; neighbours 12 O at 3.03 Å
Sn ×4 at 0.5000 0.5000 0.0000; neighbours 6 O at 2.36 Å
W ×4 at 0.0000 0.5000 0.0000; neighbours 6 O at 1.92 Å
O ×24 at 0.7758 0.5000 0.0000; neighbours 1 W at 1.92 Å, 1 Sn at 2.36 Å, 4 Ba at 3.03 Å
Volume 156.6 Å³ per formula unit, formation energy -2.497 eV/atom

---

### ScNi2Al
Space group Fm-3m (No. 225), 16 atoms in the conventional cell
Cell: a = 6.035 Å
Sc ×4 at 0.5000 0.0000 0.5000; neighbours 8 Ni at 2.61 Å, 6 Al at 3.02 Å
Al ×4 at 0.0000 0.0000 0.5000; neighbours 8 Ni at 2.61 Å, 6 Sc at 3.02 Å
Ni ×8 at 0.7500 0.7500 0.7500; neighbours 4 Al at 2.61 Å, 4 Sc at 2.61 Å, 6 Ni at 3.02 Å
Volume 55.0 Å³ per formula unit, formation energy -0.638 eV/atom

---

### LiNb3O8
Space group P2_1/c (No. 14), 48 atoms in the conventional cell
Cell: a = 7.429 Å, b = 5.011 Å, c = 15.212 Å, β = 107.34 °
Li ×4 at 0.2409 0.7578 0.5796; neighbours 6 O at 2.08–2.30 Å
Nb ×4 at 0.9824 0.7441 0.3353; neighbours 6 O at 1.82–2.31 Å
Nb ×4 at 0.2498 0.2475 0.4256; neighbours 6 O at 1.82–2.28 Å
Nb ×4 at 0.4899 0.7309 0.3314; neighbours 6 O at 1.84–2.13 Å
O ×4 at 0.4636 0.4196 0.3996; neighbours 2 Nb at 1.92–1.95 Å, 1 Li at 2.30 Å
O ×4 at 0.1485 0.5672 0.4527; neighbours 2 Nb at 1.87–2.05 Å, 1 Li at 2.08 Å
O ×4 at 0.2760 0.9159 0.3449; neighbours 3 Nb at 1.90–2.31 Å
O ×4 at 0.4137 0.9306 0.7173; neighbours 2 Nb at 1.84–2.06 Å, 1 Li at 2.28 Å
O ×4 at 0.7641 0.9020 0.8442; neighbours 2 Nb at 1.82–2.10 Å, 1 Li at 2.13 Å
O ×4 at 0.0873 0.0862 0.7852; neighbours 3 Nb at 1.95–2.28 Å
O ×4 at 0.6471 0.6032 0.9607; neighbours 2 Nb at 1.82–2.13 Å, 1 Li at 2.09 Å
O ×4 at 0.9968 0.4371 0.9017; neighbours 2 Nb at 1.88–2.03 Å, 1 Li at 2.08 Å
Volume 135.1 Å³ per formula unit, formation energy -2.827 eV/atom

---

### AcPm3
Space group I4/mmm (No. 139), 8 atoms in the conventional cell
Cell: a = 5.194 Å, c = 10.367 Å
Ac ×2 at 0.5000 0.5000 0.5000; neighbours 12 Pm at 3.67 Å, 4 Ac at 5.19 Å
Pm ×4 at 0.5000 0.0000 0.7500; neighbours 4 Ac at 3.67 Å, 8 Pm at 3.67 Å
Pm ×2 at 0.0000 0.0000 0.5000; neighbours 8 Pm at 3.67 Å, 4 Ac at 3.67 Å
Volume 139.8 Å³ per formula unit, formation energy 0.043 eV/atom

---

### Cd3Pb3B4O12
Space group P6_3/m (No. 176), 44 atoms in the conventional cell
Cell: a = 9.908 Å, c = 6.974 Å
Cd ×6 at 0.0000 0.5000 0.5000; neighbours 6 O at 2.20–2.44 Å
B ×6 at 0.8082 0.2030 0.2500; neighbours 3 O at 1.35–1.39 Å
B ×2 at 0.3333 0.6667 0.2500; neighbours 3 O at 1.39 Å
Pb ×6 at 0.1303 0.2821 0.2500; neighbours 6 O at 2.27–2.98 Å
O ×6 at 0.1867 0.5346 0.2500; neighbours 1 B at 1.39 Å, 1 Pb at 2.27 Å, 2 Cd at 2.44 Å
O ×6 at 0.8896 0.5408 0.2500; neighbours 1 B at 1.35 Å, 2 Cd at 2.20 Å, 1 Pb at 2.98 Å
O ×12 at 0.8954 0.2464 0.4182; neighbours 1 B at 1.39 Å, 1 Cd at 2.26 Å, 2 Pb at 2.47–2.52 Å
Volume 296.5 Å³ per formula unit, formation energy -1.958 eV/atom

---

### Li3Mn3TeO8
Space group P1 (No. 1), 15 atoms in the conventional cell
Cell: a = 5.964 Å, b = 6.014 Å, c = 6.044 Å, α = 61.71 °, β = 61.84 °, γ = 62.65 °
Li ×1 at 0.9824 0.5451 0.9518; neighbours 5 O at 2.06–2.41 Å
Li ×1 at 0.0082 0.0005 0.4941; neighbours 6 O at 2.10–2.22 Å
Li ×1 at 0.4930 0.0020 0.0131; neighbours 6 O at 2.10–2.32 Å
Mn ×1 at 0.5044 0.9956 0.5072; neighbours 6 O at 1.88–2.34 Å
Mn ×1 at 0.4965 0.4959 0.0045; neighbours 6 O at 2.13–2.25 Å
Mn ×1 at 0.9973 0.4937 0.4945; neighbours 6 O at 2.13–2.26 Å
Te ×1 at 0.0003 0.0006 0.0032; neighbours 6 O at 1.91–1.95 Å
O ×1 at 0.7297 0.7605 0.7216; neighbours 3 Mn at 1.91–2.16 Å, 3 Li at 2.09–2.32 Å
O ×1 at 0.2855 0.2175 0.2923; neighbours 3 Mn at 1.88–2.13 Å, 2 Li at 2.12–2.16 Å
O ×1 at 0.2250 0.7799 0.2198; neighbours 1 Te at 1.91 Å, 2 Li at 2.10–2.16 Å, 2 Mn at 2.19 Å
O ×1 at 0.2136 0.2348 0.7961; neighbours 1 Te at 1.91 Å, 2 Li at 2.08–2.15 Å, 2 Mn at 2.26–2.31 Å
O ×1 at 0.7708 0.2012 0.2460; neighbours 1 Te at 1.94 Å, 2 Mn at 2.03–2.25 Å, 2 Li at 2.10–2.41 Å
O ×1 at 0.7750 0.2150 0.7867; neighbours 1 Te at 1.91 Å, 2 Li at 2.12–2.22 Å, 2 Mn at 2.17–2.19 Å
O ×1 at 0.7882 0.7640 0.2054; neighbours 1 Te at 1.91 Å, 2 Li at 2.06–2.13 Å, 2 Mn at 2.18–2.34 Å
O ×1 at 0.2301 0.7935 0.7637; neighbours 1 Te at 1.95 Å, 2 Mn at 2.05–2.22 Å, 2 Li at 2.13 Å
Volume 160.4 Å³ per formula unit, formation energy -1.951 eV/atom

---

### La2ZnAl
Space group Pmm2 (No. 25), 4 atoms in the conventional cell
Cell: a = 3.746 Å, b = 5.341 Å, c = 5.347 Å
La ×1 at 0.0000 0.5000 0.8787; neighbours 4 Zn at 3.25–3.28 Å, 4 Al at 3.26 Å, 6 La at 3.75–3.81 Å
La ×1 at 0.0000 0.0000 0.3705; neighbours 4 Al at 3.26 Å, 4 Zn at 3.26 Å, 6 La at 3.75–3.81 Å
Al ×1 at 0.5000 0.0000 0.8688; neighbours 8 La at 3.26 Å
Zn ×1 at 0.5000 0.5000 0.3820; neighbours 8 La at 3.25–3.28 Å
Volume 107.0 Å³ per formula unit, formation energy -0.356 eV/atom

---

### Li3PS4
Space group Pnma (No. 62), 32 atoms in the conventional cell
Cell: a = 12.966 Å, b = 7.960 Å, c = 6.109 Å
Li ×8 at 0.6685 0.5332 0.8827; neighbours 4 S at 2.42–2.46 Å
Li ×4 at 0.0000 0.5000 0.0000; neighbours 4 S at 2.46–2.54 Å
P ×4 at 0.9114 0.7500 0.6486; neighbours 4 S at 2.03–2.07 Å
S ×4 at 0.9012 0.7500 0.3174; neighbours 1 P at 2.03 Å, 2 Li at 2.46 Å
S ×4 at 0.0598 0.7500 0.7738; neighbours 1 P at 2.07 Å, 4 Li at 2.43–2.54 Å
S ×8 at 0.8468 0.5345 0.7668; neighbours 1 P at 2.04 Å, 3 Li at 2.42–2.46 Å
Volume 157.6 Å³ per formula unit, formation energy -1.093 eV/atom